## Relaxed crystal structures (calculated, ±0.07 eV/atom)

CrVH2P2O10
Space group P-1 (No. 2), 16 atoms in the conventional cell
Cell: a = 5.014 Å, b = 5.172 Å, c = 7.151 Å, α = 110.14 °, β = 106.05 °, γ = 96.89 °
V ×1 at 0.5000 0.5000 0.5000; neighbours 6 O at 1.80–1.89 Å
Cr ×1 at 0.0000 0.0000 0.0000; neighbours 6 O at 1.94–1.99 Å
P ×2 at 0.0643 0.3752 0.7354; neighbours 4 O at 1.50–1.57 Å
H ×2 at 0.4720 0.8172 0.8269; neighbours 1 O at 0.98 Å
O ×2 at 0.3727 0.1930 0.2325; neighbours 1 H at 0.98 Å, 1 V at 1.89 Å, 1 Cr at 1.99 Å
O ×2 at 0.7419 0.3004 0.6165; neighbours 1 P at 1.53 Å, 1 V at 1.89 Å
O ×2 at 0.7835 0.6533 0.4333; neighbours 1 P at 1.57 Å, 1 V at 1.80 Å
O ×2 at 0.1455 0.1689 0.8328; neighbours 1 P at 1.50 Å, 1 Cr at 1.94 Å
O ×2 at 0.1710 0.6844 0.8904; neighbours 1 P at 1.52 Å, 1 Cr at 1.96 Å
Volume 162.5 Å³ per formula unit, formation energy -2.136 eV/atom

---

CrVH2P2O10
Space group P-1 (No. 2), 16 atoms in the conventional cell
Cell: a = 5.118 Å, b = 5.127 Å, c = 7.103 Å, α = 107.83 °, β = 105.79 °, γ = 100.49 °
V ×1 at 0.0000 0.0000 0.5000; neighbours 6 O at 1.85–1.94 Å
Cr ×1 at 0.0000 0.0000 0.0000; neighbours 6 O at 1.87–1.91 Å
P ×2 at 0.6720 0.3272 0.7693; neighbours 4 O at 1.52–1.54 Å
H ×2 at 0.0461 0.6732 0.6927; neighbours 1 O at 0.98 Å
O ×2 at 0.9413 0.1226 0.2628; neighbours 1 H at 0.98 Å, 1 Cr at 1.90 Å, 1 V at 1.94 Å
O ×2 at 0.8656 0.3109 0.6361; neighbours 1 P at 1.54 Å, 1 V at 1.94 Å
O ×2 at 0.6362 0.7533 0.3799; neighbours 1 P at 1.54 Å, 1 V at 1.85 Å
O ×2 at 0.7520 0.6300 0.9286; neighbours 1 P at 1.52 Å, 1 Cr at 1.91 Å
O ×2 at 0.6898 0.1115 0.8780; neighbours 1 P at 1.53 Å, 1 Cr at 1.87 Å
Volume 163.4 Å³ per formula unit, formation energy -2.121 eV/atom

---

Rb3CrH6O6
Space group P1 (No. 1), 32 atoms in the conventional cell
Cell: a = 7.423 Å, b = 7.467 Å, c = 7.574 Å, α = 84.54 °, β = 87.00 °, γ = 85.98 °
Rb ×1 at 0.7540 0.4179 0.0689; neighbours 6 H at 2.76–2.96 Å, 8 O at 2.86–3.15 Å
Rb ×1 at 0.4167 0.0808 0.7485; neighbours 7 H at 2.75–3.02 Å, 8 O at 2.89–3.16 Å
Rb ×1 at 0.0714 0.7467 0.4190; neighbours 6 H at 2.80–2.97 Å, 8 O at 2.86–3.26 Å
Rb ×1 at 0.2421 0.5857 0.9322; neighbours 6 H at 2.74–2.96 Å, 8 O at 2.87–3.13 Å
Rb ×1 at 0.5872 0.9096 0.2396; neighbours 6 H at 2.71–3.08 Å, 8 O at 2.90–3.35 Å
Rb ×1 at 0.9131 0.2474 0.5856; neighbours 6 H at 2.73–3.10 Å, 8 O at 2.93–3.11 Å
Cr ×1 at 0.4684 0.5135 0.5451; neighbours 6 O at 1.67–2.01 Å
Cr ×1 at 0.0339 0.0290 0.0324; neighbours 6 O at 1.67–2.01 Å
H ×1 at 0.7749 0.9094 0.6363; neighbours 3 Rb at 2.78–2.99 Å
H ×1 at 0.9093 0.6426 0.7629; neighbours 3 Rb at 2.83–2.96 Å
H ×1 at 0.6292 0.7681 0.9023; neighbours 3 Rb at 2.85–2.91 Å
H ×1 at 0.8617 0.5768 0.7168; neighbours 3 Rb at 2.73–2.91 Å
H ×1 at 0.5740 0.7170 0.8472; neighbours 3 Rb at 2.74–2.95 Å
H ×1 at 0.7145 0.8780 0.5713; neighbours 3 Rb at 2.71–2.97 Å
H ×1 at 0.3655 0.2196 0.0776; neighbours 3 Rb at 2.79–2.95 Å
H ×1 at 0.2489 0.0703 0.3946; neighbours 4 Rb at 2.82–3.10 Å
H ×1 at 0.0854 0.3677 0.2306; neighbours 3 Rb at 2.79–3.00 Å
H ×1 at 0.2900 0.1548 0.4122; neighbours 3 Rb at 2.75–3.09 Å
H ×1 at 0.1480 0.4118 0.2844; neighbours 3 Rb at 2.80–3.02 Å
H ×1 at 0.4244 0.2695 0.1301; neighbours 3 Rb at 2.76–2.96 Å
O ×1 at 0.7964 0.0376 0.9182; neighbours 1 Cr at 2.00 Å, 4 Rb at 2.94–3.15 Å
O ×1 at 0.0389 0.9197 0.7992; neighbours 1 Cr at 2.01 Å, 4 Rb at 2.93–3.26 Å
O ×1 at 0.9207 0.7928 0.0394; neighbours 1 Cr at 2.00 Å, 4 Rb at 2.87–3.12 Å
O ×1 at 0.7013 0.5549 0.4099; neighbours 1 Cr at 1.99 Å, 4 Rb at 2.87–3.19 Å
O ×1 at 0.5708 0.4281 0.7287; neighbours 1 Cr at 1.67 Å, 4 Rb at 2.89–3.04 Å
O ×1 at 0.4222 0.7327 0.5685; neighbours 1 Cr at 1.67 Å, 4 Rb at 2.88–3.13 Å
O ×1 at 0.2352 0.9258 0.0807; neighbours 1 Cr at 1.67 Å, 4 Rb at 2.87–3.01 Å
O ×1 at 0.9344 0.0719 0.2281; neighbours 1 Cr at 1.67 Å, 4 Rb at 2.86–3.11 Å
O ×1 at 0.0803 0.2303 0.9315; neighbours 1 Cr at 1.67 Å, 4 Rb at 2.91–2.99 Å
O ×1 at 0.2650 0.4283 0.5693; neighbours 1 Cr at 1.67 Å, 4 Rb at 2.86–3.08 Å
O ×1 at 0.4522 0.5517 0.2805; neighbours 1 Cr at 2.01 Å, 4 Rb at 2.86–3.26 Å
O ×1 at 0.5699 0.3100 0.4081; neighbours 1 Cr at 2.00 Å, 4 Rb at 2.92–3.35 Å
Volume 208.2 Å³ per formula unit, formation energy -0.840 eV/atom

---

RbCrH24S2O20
Space group Pa-3 (No. 205), 192 atoms in the conventional cell
Cell: a = 12.206 Å
Rb ×4 at 0.0000 0.5000 0.5000; neighbours 12 O at 3.03–3.72 Å
Cr ×4 at 0.5000 0.0000 0.0000; neighbours 6 O at 1.96 Å
H ×24 at 0.7892 0.4744 0.0499; neighbours 1 O at 1.00 Å
H ×24 at 0.8047 0.4662 0.9198; neighbours 1 O at 0.99 Å
H ×24 at 0.8269 0.2088 0.1219; neighbours 1 O at 0.97 Å
H ×24 at 0.2981 0.2156 0.5002; neighbours 1 O at 0.98 Å
S ×8 at 0.1866 0.3134 0.6866; neighbours 4 O at 1.47 Å
O ×24 at 0.8398 0.4918 0.9881; neighbours 2 H at 0.99 Å, 1 Cr at 1.96 Å
O ×24 at 0.3584 0.1982 0.4506; neighbours 2 H at 0.97 Å, 1 Rb at 3.03 Å
O ×24 at 0.5740 0.1854 0.2698; neighbours 1 S at 1.47 Å, 1 Rb at 3.72 Å
O ×8 at 0.2566 0.2566 0.2566; neighbours 1 S at 1.48 Å
Volume 454.6 Å³ per formula unit, formation energy -1.328 eV/atom

---

Rb2Cr3U2H12O22
Space group P2_1/c (No. 14), 164 atoms in the conventional cell
Cell: a = 10.600 Å, b = 14.835 Å, c = 14.102 Å, β = 108.01 °
Rb ×4 at 0.1444 0.5324 0.8694; neighbours 11 O at 2.80–3.63 Å
Rb ×4 at 0.6917 0.9588 0.8452; neighbours 8 O at 2.83–3.46 Å
U ×4 at 0.0718 0.2043 0.5287; neighbours 7 O at 1.79–2.53 Å
U ×4 at 0.3739 0.7329 0.8048; neighbours 7 O at 1.79–2.44 Å
Cr ×4 at 0.6303 0.8483 0.5434; neighbours 4 O at 1.62–1.68 Å
Cr ×4 at 0.2702 0.7155 0.5327; neighbours 4 O at 1.60–1.69 Å
Cr ×4 at 0.0106 0.7769 0.7446; neighbours 4 O at 1.59–1.68 Å
H ×4 at 0.1880 0.9333 0.7983; neighbours 1 O at 0.97 Å
H ×4 at 0.6393 0.6338 0.5474; neighbours 1 O at 0.97 Å
H ×4 at 0.6381 0.6545 0.7886; neighbours 1 O at 0.98 Å
H ×4 at 0.0427 0.5962 0.6188; neighbours 1 O at 0.96 Å
H ×4 at 0.3148 0.8985 0.6036; neighbours 1 O at 0.97 Å
H ×4 at 0.4204 0.9628 0.5892; neighbours 1 O at 0.97 Å
H ×4 at 0.5244 0.5701 0.5302; neighbours 1 O at 0.97 Å
H ×4 at 0.2531 0.0434 0.6219; neighbours 1 O at 0.99 Å
H ×4 at 0.5777 0.7106 0.6906; neighbours 1 O at 0.98 Å
H ×4 at 0.2606 0.0141 0.8638; neighbours 1 O at 0.98 Å
H ×4 at 0.0317 0.0171 0.8534; neighbours 1 O at 0.97 Å
H ×4 at 0.1924 0.0632 0.7078; neighbours 1 O at 0.99 Å
O ×4 at 0.3270 0.7747 0.6399; neighbours 1 Cr at 1.69 Å, 1 U at 2.31 Å
O ×4 at 0.0431 0.8848 0.5226; neighbours 1 U at 1.79 Å, 2 Rb at 2.96–3.60 Å
O ×4 at 0.0054 0.2005 0.6724; neighbours 1 Cr at 1.67 Å, 1 U at 2.34 Å, 1 Rb at 2.92 Å
O ×4 at 0.2126 0.0920 0.6512; neighbours 2 H at 0.99 Å, 1 U at 2.53 Å
O ×4 at 0.6006 0.9270 0.6135; neighbours 1 Cr at 1.62 Å, 2 Rb at 3.07–3.14 Å
O ×4 at 0.0545 0.5350 0.6428; neighbours 2 H at 0.96 Å, 2 Rb at 2.87–3.04 Å
O ×4 at 0.0387 0.2328 0.8692; neighbours 1 Cr at 1.66 Å, 1 U at 2.36 Å
O ×4 at 0.6180 0.5701 0.5368; neighbours 2 H at 0.97 Å, 1 Rb at 3.07 Å
O ×4 at 0.3263 0.9589 0.5811; neighbours 2 H at 0.97 Å, 1 Rb at 3.02 Å
O ×4 at 0.1091 0.6948 0.5069; neighbours 1 Cr at 1.66 Å, 1 U at 2.36 Å
O ×4 at 0.3484 0.6218 0.5422; neighbours 1 Cr at 1.60 Å, 1 Rb at 2.99 Å
O ×4 at 0.1693 0.8100 0.7714; neighbours 1 Cr at 1.68 Å, 1 U at 2.37 Å
O ×4 at 0.7830 0.8664 0.5342; neighbours 1 Cr at 1.68 Å, 1 U at 2.26 Å, 1 Rb at 2.80 Å
O ×4 at 0.1826 0.9980 0.8080; neighbours 2 H at 0.97 Å, 1 Rb at 3.63 Å
O ×4 at 0.2938 0.7219 0.9429; neighbours 1 Cr at 1.65 Å, 1 U at 2.36 Å, 1 Rb at 3.24 Å
O ×4 at 0.4566 0.8374 0.8455; neighbours 1 U at 1.79 Å, 1 Rb at 3.08 Å
O ×4 at 0.5571 0.6834 0.7472; neighbours 2 H at 0.98 Å, 1 U at 2.44 Å
O ×4 at 0.0774 0.3633 0.7521; neighbours 1 Cr at 1.59 Å, 2 Rb at 2.97–3.46 Å
O ×4 at 0.2904 0.6288 0.7614; neighbours 1 U at 1.79 Å, 2 Rb at 2.87–2.97 Å
O ×4 at 0.1896 0.2912 0.5813; neighbours 1 U at 1.79 Å, 1 Rb at 2.83 Å
O ×4 at 0.6254 0.7501 0.5929; neighbours 1 Cr at 1.62 Å
O ×4 at 0.5227 0.6479 0.9290; neighbours 1 Cr at 1.67 Å, 1 U at 2.33 Å
Volume 527.2 Å³ per formula unit, formation energy -1.807 eV/atom

---

CrH6SO7
Space group Cc (No. 9), 60 atoms in the conventional cell
Cell: a = 5.660 Å, b = 13.040 Å, c = 7.496 Å, β = 95.26 °
Cr ×4 at 0.5017 0.6334 0.0048; neighbours 6 O at 2.03–2.44 Å
H ×4 at 0.4152 0.6049 0.6481; neighbours 1 O at 0.98 Å
H ×4 at 0.2658 0.6976 0.7124; neighbours 1 O at 0.97 Å
H ×4 at 0.8160 0.6922 0.7808; neighbours 1 O at 0.98 Å
H ×4 at 0.9511 0.6673 0.9695; neighbours 1 O at 0.97 Å
H ×4 at 0.1393 0.5815 0.2126; neighbours 1 O at 0.98 Å
H ×4 at 0.1127 0.5250 0.0271; neighbours 1 O at 0.99 Å
S ×4 at 0.7627 0.6166 0.4229; neighbours 4 O at 1.47–1.49 Å
O ×4 at 0.9784 0.5593 0.3919; neighbours 1 S at 1.47 Å
O ×4 at 0.6680 0.6646 0.2508; neighbours 1 S at 1.49 Å, 1 Cr at 2.03 Å
O ×4 at 0.5840 0.5478 0.4888; neighbours 1 S at 1.47 Å, 1 Cr at 2.41 Å
O ×4 at 0.8171 0.7004 0.5512; neighbours 1 S at 1.47 Å, 1 Cr at 2.44 Å
O ×4 at 0.8341 0.8684 0.2484; neighbours 2 H at 0.97 Å, 1 Cr at 2.06 Å
O ×4 at 0.3013 0.8084 0.4100; neighbours 2 H at 0.97 Å, 1 Cr at 2.04 Å
O ×4 at 0.6830 0.9140 0.5892; neighbours 2 H at 0.98 Å, 1 Cr at 2.06 Å
Volume 137.7 Å³ per formula unit, formation energy -1.383 eV/atom

---

CrH10SO9
Space group P-1 (No. 2), 42 atoms in the conventional cell
Cell: a = 6.028 Å, b = 6.126 Å, c = 10.779 Å, α = 76.92 °, β = 82.50 °, γ = 71.84 °
Cr ×1 at 0.0000 0.0000 0.0000; neighbours 6 O at 2.05–2.40 Å
Cr ×1 at 0.0000 0.5000 0.5000; neighbours 6 O at 2.03–2.43 Å
H ×2 at 0.2584 0.1124 0.1434; neighbours 1 O at 0.97 Å
H ×2 at 0.2371 0.2913 0.0116; neighbours 1 O at 0.98 Å
H ×2 at 0.0842 0.6805 0.2073; neighbours 1 O at 0.97 Å
H ×2 at 0.3324 0.6577 0.1330; neighbours 1 O at 0.98 Å
H ×2 at 0.4373 0.3974 0.3892; neighbours 1 O at 0.98 Å
H ×2 at 0.3540 0.6774 0.3708; neighbours 1 O at 0.98 Å
H ×2 at 0.8892 0.1819 0.4001; neighbours 1 O at 0.98 Å
H ×2 at 0.1644 0.1316 0.3778; neighbours 1 O at 0.98 Å
H ×2 at 0.6754 0.3952 0.1365; neighbours 1 O at 0.98 Å
H ×2 at 0.7078 0.5901 0.1972; neighbours 1 O at 0.97 Å
S ×2 at 0.6291 0.9842 0.2854; neighbours 4 O at 1.47–1.49 Å
O ×2 at 0.6787 0.0986 0.1535; neighbours 1 S at 1.47 Å, 1 Cr at 2.40 Å
O ×2 at 0.7988 0.7488 0.3142; neighbours 1 S at 1.48 Å, 1 Cr at 2.43 Å
O ×2 at 0.6399 0.1281 0.3754; neighbours 1 S at 1.47 Å
O ×2 at 0.3905 0.9566 0.2962; neighbours 1 S at 1.49 Å
O ×2 at 0.1580 0.1914 0.0731; neighbours 2 H at 0.97 Å, 1 Cr at 2.05 Å
O ×2 at 0.1637 0.6998 0.1231; neighbours 2 H at 0.97 Å, 1 Cr at 2.06 Å
O ×2 at 0.3065 0.5348 0.4012; neighbours 2 H at 0.98 Å, 1 Cr at 2.05 Å
O ×2 at 0.0218 0.2334 0.4123; neighbours 2 H at 0.98 Å, 1 Cr at 2.03 Å
O ×2 at 0.6350 0.5649 0.1286; neighbours 2 H at 0.97 Å
Volume 183.8 Å³ per formula unit, formation energy -1.308 eV/atom

---

CrHSe3O8
Space group P2_1/c (No. 14), 52 atoms in the conventional cell
Cell: a = 7.348 Å, b = 12.457 Å, c = 10.304 Å, β = 133.88 °
Cr ×4 at 0.6296 0.1780 0.9424; neighbours 6 O at 1.96–1.99 Å
H ×4 at 0.9224 0.3832 0.0721; neighbours 1 O at 1.00 Å
Se ×4 at 0.1547 0.3031 0.5505; neighbours 3 O at 1.67–1.79 Å
Se ×4 at 0.4930 0.1312 0.5704; neighbours 3 O at 1.67–1.80 Å
Se ×4 at 0.7964 0.0113 0.2307; neighbours 3 O at 1.67–1.76 Å
O ×4 at 0.9295 0.2573 0.0275; neighbours 1 Se at 1.68 Å, 1 Cr at 1.98 Å
O ×4 at 0.4149 0.2967 0.7697; neighbours 1 Se at 1.67 Å, 1 Cr at 1.99 Å
O ×4 at 0.6026 0.0925 0.7690; neighbours 1 Se at 1.67 Å, 1 Cr at 1.97 Å
O ×4 at 0.6651 0.2592 0.1251; neighbours 1 Se at 1.67 Å, 1 Cr at 1.99 Å
O ×4 at 0.1368 0.5667 0.3803; neighbours 1 Se at 1.67 Å, 1 Cr at 1.96 Å
O ×4 at 0.6540 0.8960 0.1139; neighbours 1 Se at 1.69 Å, 1 Cr at 1.96 Å
O ×4 at 0.9008 0.4585 0.0919; neighbours 1 H at 1.00 Å, 1 Se at 1.76 Å
O ×4 at 0.8059 0.6885 0.0332; neighbours 2 Se at 1.79 Å
Volume 170.0 Å³ per formula unit, formation energy -1.200 eV/atom